# Crystal structures (computed, ±3 kJ/mol per atom)

### Ca3Co2Ge3O12
Space group Ia-3d (No. 230), 160 atoms in the conventional cell
Cell: a = 12.075 Å
Ca ×24 at 0.6250 0.0000 0.2500
Co ×16 at 0.2500 0.2500 0.2500
Ge ×24 at 0.7500 0.1250 0.0000
O ×96 at 0.6017 0.2005 0.2170
Volume 220.1 Å³ per formula unit, formation energy -4499 kJ/mol
Same arrangement of atoms: Er3Al3Cr2O12, Ca3Ga2Ge3O12, Pr3Sc2Fe3O12, Na3Fe2As3O12

### Ca2CoIrO6
Space group P2_1/c (No. 14), 20 atoms in the conventional cell
Cell: a = 5.351 Å, b = 5.527 Å, c = 9.277 Å, β = 125.19 °
Ca ×4 at 0.7637 0.0565 0.2505
Co ×2 at 0.0000 0.5000 0.5000
Ir ×2 at 0.5000 0.5000 0.0000
O ×4 at 0.3420 0.5252 0.7522
O ×4 at 0.1601 0.8031 0.4547
O ×4 at 0.7400 0.7911 0.0474
Volume 112.1 Å³ per formula unit, formation energy -1861 kJ/mol

### KCa9CoP7O28
Space group R3c (No. 161), 276 atoms in the conventional cell
Cell: a = 10.357 Å, c = 36.774 Å
K ×6 at 0.3333 0.6667 0.9805
Ca ×18 at 0.8247 0.2132 0.7656
Ca ×18 at 0.1869 0.4015 0.8395
Ca ×18 at 0.1932 0.3950 0.7327
Co ×6 at 0.0000 0.0000 0.9976
P ×18 at 0.8528 0.1959 0.9669
P ×18 at 0.5287 0.0162 0.6959
P ×6 at 0.0000 0.0000 0.7302
O ×18 at 0.7545 0.5120 0.8677
O ×18 at 0.4886 0.9568 0.8407
O ×18 at 0.8045 0.7218 0.8234
O ×18 at 0.2775 0.9987 0.8859
O ×18 at 0.9916 0.1365 0.7437
O ×18 at 0.3708 0.9127 0.7798
O ×18 at 0.3095 0.3731 0.7882
O ×18 at 0.2370 0.2209 0.8748
O ×6 at 0.3333 0.6667 0.8552
O ×18 at 0.8406 0.4344 0.7927
Volume 569.3 Å³ per formula unit, formation energy -13942 kJ/mol
Same arrangement of atoms: KCa9MgP7O28, KCa9MnP7O28

* * *

# Crystal structures (±0.7 kcal/mol per atom)

### CaCu3Ga2Ta2O12
Space group P-1 (No. 2), 80 atoms in the conventional cell
Cell: a = 7.440 Å, b = 7.450 Å, c = 14.887 Å, α = 89.93 °, β = 89.93 °, γ = 89.93 °
Ca ×2 at 0.7558 0.7245 0.8772
Ca ×2 at 0.7486 0.7497 0.3748
Ta ×1 at 0.0000 0.0000 0.0000
Ta ×2 at 0.9948 0.0002 0.7465
Ta ×1 at 0.5000 0.0000 0.0000
Ta ×1 at 0.5000 0.0000 0.5000
Ta ×1 at 0.0000 0.5000 0.5000
Ta ×2 at 0.5013 0.4996 0.2511
Ga ×2 at 0.4991 0.9985 0.7516
Ga ×1 at 0.0000 0.0000 0.5000
Ga ×1 at 0.0000 0.5000 0.0000
Ga ×2 at 0.0026 0.4988 0.7525
Ga ×1 at 0.5000 0.5000 0.0000
Ga ×1 at 0.5000 0.5000 0.5000
Cu ×2 at 0.7492 0.7487 0.6249
Cu ×2 at 0.2487 0.7395 0.8760
Cu ×2 at 0.2493 0.7502 0.6250
Cu ×2 at 0.7502 0.7420 0.1257
Cu ×2 at 0.2515 0.7479 0.3753
Cu ×2 at 0.2505 0.7404 0.1253
O ×2 at 0.2483 0.9454 0.7146
O ×2 at 0.2491 0.9470 0.5366
O ×2 at 0.2505 0.9438 0.2128
O ×2 at 0.2491 0.9443 0.0375
O ×2 at 0.4429 0.9249 0.8765
O ×2 at 0.0535 0.9250 0.8756
O ×2 at 0.4464 0.9278 0.3747
O ×2 at 0.0558 0.9268 0.3759
O ×2 at 0.9275 0.7508 0.5270
O ×2 at 0.5713 0.7506 0.7227
O ×2 at 0.9268 0.7548 0.0272
O ×2 at 0.5724 0.7504 0.2239
O ×2 at 0.9275 0.7500 0.7230
O ×2 at 0.9274 0.7535 0.2233
O ×2 at 0.5722 0.7499 0.5268
O ×2 at 0.5733 0.7523 0.0275
O ×2 at 0.4491 0.5691 0.8739
O ×2 at 0.0539 0.5698 0.8748
O ×2 at 0.4470 0.5723 0.3762
O ×2 at 0.0529 0.5723 0.3746
O ×2 at 0.2501 0.5544 0.5358
O ×2 at 0.2494 0.5526 0.7127
O ×2 at 0.2516 0.5540 0.0359
O ×2 at 0.2500 0.5528 0.2165
Volume 206.3 Å³ per formula unit, formation energy −1044 kcal/mol

---

### CaCu2Ge4O12
Space group C2 (No. 5), 38 atoms in the conventional cell
Cell: a = 9.865 Å, b = 8.826 Å, c = 5.404 Å, β = 107.99 °
Ca ×2 at 0.0000 0.3033 0.0000
Cu ×2 at 0.0000 0.9080 0.0000
Cu ×2 at 0.0000 0.0855 0.5000
Ge ×4 at 0.7933 0.5968 0.9780
Ge ×4 at 0.2139 0.4025 0.5382
O ×4 at 0.8687 0.4805 0.2488
O ×4 at 0.1408 0.5028 0.2433
O ×4 at 0.8628 0.2276 0.5702
O ×4 at 0.1572 0.7834 0.9799
O ×4 at 0.6056 0.5859 0.8821
O ×4 at 0.3990 0.4224 0.6272
Volume 223.8 Å³ per formula unit, formation energy −734 kcal/mol

---

### CaCu2Ge4O12
Space group P2_1 (No. 4), 38 atoms in the conventional cell
Cell: a = 5.268 Å, b = 8.884 Å, c = 9.993 Å, β = 102.26 °
Ca ×2 at 0.2442 0.5620 0.7782
Cu ×2 at 0.7620 0.3366 0.7289
Cu ×2 at 0.7293 0.6559 0.2699
Ge ×2 at 0.5861 0.6485 0.5499
Ge ×2 at 0.9203 0.3566 0.4474
Ge ×2 at 0.8423 0.6450 0.9949
Ge ×2 at 0.6584 0.3474 0.0096
O ×2 at 0.0887 0.7287 0.9167
O ×2 at 0.4282 0.2493 0.0915
O ×2 at 0.8878 0.7263 0.6199
O ×2 at 0.6323 0.2602 0.3830
O ×2 at 0.3859 0.0248 0.9221
O ×2 at 0.1052 0.9709 0.0844
O ×2 at 0.0504 0.0381 0.6083
O ×2 at 0.4613 0.9778 0.3709
O ×2 at 0.4864 0.6422 0.3733
O ×2 at 0.0079 0.3713 0.6276
O ×2 at 0.9924 0.6942 0.1732
O ×2 at 0.4960 0.3104 0.8296
Volume 228.5 Å³ per formula unit, formation energy −729 kcal/mol

* * *

# Crystal structures (±0.05 eV/atom)

### LiCa2CuN2
Space group P4_2/mnm (No. 136), 12 atoms in the conventional cell
Cell: a = 5.279 Å, c = 6.579 Å
Li ×2 at 0.5000 0.5000 0.5000; neighbours 2 N at 1.87 Å
Ca ×4 at 0.0000 0.5000 0.2500; neighbours 4 N at 2.49 Å
Cu ×2 at 0.5000 0.5000 0.0000; neighbours 2 N at 1.87 Å
N ×4 at 0.2498 0.7502 0.5000; neighbours 1 Cu at 1.87 Å, 1 Li at 1.87 Å, 4 Ca at 2.49 Å
Volume 91.7 Å³ per formula unit, formation energy -0.680 eV/atom

### FeH12N3F6
Space group P2_12_12_1 (No. 19), 88 atoms in the conventional cell
Cell: a = 9.040 Å, b = 9.062 Å, c = 9.215 Å
Fe ×4 at 0.0072 0.4894 0.5009; neighbours 6 F at 1.90–1.95 Å
H ×4 at 0.8161 0.7222 0.3340; neighbours 1 N at 1.03 Å
H ×4 at 0.8449 0.8325 0.1963; neighbours 1 N at 1.02 Å
H ×4 at 0.6777 0.8321 0.2710; neighbours 1 N at 1.03 Å
H ×4 at 0.7357 0.6859 0.1709; neighbours 1 N at 1.03 Å
H ×4 at 0.8252 0.7636 0.8217; neighbours 1 N at 1.04 Å
H ×4 at 0.8263 0.6694 0.6672; neighbours 1 N at 1.02 Å
H ×4 at 0.7342 0.8271 0.6715; neighbours 1 N at 1.03 Å
H ×4 at 0.6702 0.6761 0.7625; neighbours 1 N at 1.03 Å
H ×4 at 0.3771 0.9908 0.9889; neighbours 1 N at 1.03 Å
H ×4 at 0.5546 0.9562 0.9546; neighbours 1 N at 1.01 Å
H ×4 at 0.5056 0.1279 0.9937; neighbours 1 N at 1.03 Å
H ×4 at 0.5050 0.9954 0.1227; neighbours 1 N at 1.03 Å
N ×4 at 0.7667 0.7667 0.2435; neighbours 4 H at 1.02 Å
N ×4 at 0.7627 0.7353 0.7318; neighbours 4 H at 1.02 Å
N ×4 at 0.4845 0.0182 0.0149; neighbours 4 H at 1.01–1.03 Å
F ×4 at 0.9487 0.6937 0.4682; neighbours 1 Fe at 1.95 Å
F ×4 at 0.0550 0.2885 0.5398; neighbours 1 Fe at 1.90 Å
F ×4 at 0.2083 0.5361 0.4564; neighbours 1 Fe at 1.91 Å
F ×4 at 0.8005 0.4534 0.5497; neighbours 1 Fe at 1.95 Å
F ×4 at 0.9729 0.4422 0.2996; neighbours 1 Fe at 1.93 Å
F ×4 at 0.0385 0.5427 0.7031; neighbours 1 Fe at 1.95 Å
Volume 188.7 Å³ per formula unit, formation energy -1.243 eV/atom

### Sc2RuRh
Space group Fm-3m (No. 225), 16 atoms in the conventional cell
Cell: a = 6.376 Å
Sc ×8 at 0.7500 0.7500 0.2500; neighbours 4 Ru at 2.76 Å, 4 Rh at 2.76 Å, 6 Sc at 3.19 Å
Ru ×4 at 0.0000 0.0000 0.0000; neighbours 8 Sc at 2.76 Å, 6 Rh at 3.19 Å
Rh ×4 at 0.5000 0.5000 0.5000; neighbours 8 Sc at 2.76 Å, 6 Ru at 3.19 Å
Volume 64.8 Å³ per formula unit, formation energy -0.817 eV/atom
Same arrangement of atoms: V2CrTc, Pd2AuTl, TaTc2Al, LiSc2Os